Lowest-energy products of mixtures of solids, 0 K (computed)

BiF3 + 3 Rb ⟶ Bi + 3 RbF   -7.86 ± 0.14 eV
IrF3 + ZrF4: no products of lower energy found
3 MgCl2 + 2 Gd ⟶ 3 Mg + 2 GdCl3   -1.04 ± 0.2 eV
HfSe2 + Ga2Se3: no products of lower energy found
3 MnTe + 2 Tb ⟶ 3 Mn + Tb2Te3   -4.61 ± 0.3 eV
KCl + Be: no products of lower energy found

PuSe2 + Ga2Se3: no products of lower energy found
AlN + BN: no products of lower energy found
ThO2 + Au2O3: no products of lower energy found
WBr6 + 3 Ba → W + 3 BaBr2   -465 ± 5 kcal/mol

Ce2O3 + Pr: no products of lower energy found

3 PbCl4 + 2 Au → 2 AuCl3 + 3 PbCl2
Formation energies (kJ/mol): PbCl4 -346.2; Au 0.0; AuCl3 -120.7; PbCl2 -358.7.
ΔE = 2×(-120.7) + 3×(-358.7) − 3×(-346.2) − 2×(0.0) ≈ -279 ± 30 kJ/mol

K2Se + Ce → 2 K + CeSe
Formation energies (kJ/mol): K2Se -371; Ce 0; K 0; CeSe -419.
ΔE = 2×(0) + 1×(-419) − 1×(-371) − 1×(0) = -48 ± 15 kJ/mol

DyF3 + AsF3: no products of lower energy found

RuBr3 + Dy → Ru + DyBr3
Formation energies (kJ/mol): RuBr3 -138.2; Dy 0.0; Ru 0.0; DyBr3 -786.6.
ΔE = 1×(0.0) + 1×(-786.6) − 1×(-138.2) − 1×(0.0) ≈ -648 ± 10 kJ/mol

PbCl4 + 2 Cd → Pb + 2 CdCl2
Formation energies (kJ/mol): PbCl4 -346.1556; Cd 0.0000; Pb 0.0000; CdCl2 -394.3317.
ΔE = 1×(0.0000) + 2×(-394.3317) − 1×(-346.1556) − 2×(0.0000) ≈ -443 ± 13 kJ/mol

6 Rh2Se3 + 3 SnSe2 → 11 RhSe2 + RhSn + 2 SnSe
Formation energies (kJ/mol): Rh2Se3 -244.07; SnSe2 -125.38; RhSe2 -145.93; RhSn -105.85; SnSe -95.64.
ΔE = 11×(-145.93) + 1×(-105.85) + 2×(-95.64) − 6×(-244.07) − 3×(-125.38) ≈ -62 ± 110 kJ/mol

22 CoS + 11 K2S → Co2S3 + Co9S8 + 11 K2CoS2
Formation energies (kJ/mol): CoS -82.54; K2S -362.88; Co2S3 -249.60; Co9S8 -854.80; K2CoS2 -503.10.
ΔE = 1×(-249.60) + 1×(-854.80) + 11×(-503.10) − 22×(-82.54) − 11×(-362.88) ≈ -831 ± 90 kJ/mol

RhF3 + Sm = Rh + SmF3
Formation energies (kJ/mol): RhF3 -634; Sm 0; Rh 0; SmF3 -1693.
ΔE = 1×(0) + 1×(-1693) − 1×(-634) − 1×(0) = -1059 ± 10 kJ/mol

SiI4 + PmI3: no products of lower energy found

SiSe2 + MoSe2: no products of lower energy found

TlBr3 + EuBr3: no products of lower energy found

WBr6 + NdBr3: no products of lower energy found

CaCl2 + LaCl3: no products of lower energy found

ReCl4 + RuCl3: no products of lower energy found

As2O3 + 3 Zn = 2 As + 3 ZnO
Formation energies (kcal/mol): As2O3 −159.0; Zn 0.0; As 0.0; ZnO −84.2.
ΔE = 2×(0.0) + 3×(−84.2) − 1×(−159.0) − 3×(0.0) ≈ −94 ± 4 kcal/mol

2 Al2O3 + 3 Na = Al + 3 NaAlO2
Formation energies (kcal/mol): Al2O3 −402.7; Na 0.0; Al 0.0; NaAlO2 −272.4.
ΔE = 1×(0.0) + 3×(−272.4) − 2×(−402.7) − 3×(0.0) ≈ −12 ± 6 kcal/mol

Sb2O3 + 3 Zn = 2 Sb + 3 ZnO
Formation energies (kcal/mol): Sb2O3 −170.8; Zn 0.0; Sb 0.0; ZnO −84.2.
ΔE = 2×(0.0) + 3×(−84.2) − 1×(−170.8) − 3×(0.0) ≈ −82 ± 4 kcal/mol